Crystal structures (computed, ±0.03 eV/atom)

Li9Co5Mn2O16
Space group Cm (No. 8), 64 atoms in the conventional cell
Cell: a = 20.303 Å, b = 2.828 Å, c = 9.607 Å, β = 107.67 °
Li ×2; neighbours 6 O at 1.88–2.20 Å
Li ×2; neighbours 6 O at 1.93–2.25 Å
Li ×2; neighbours 6 O at 1.96–2.19 Å
Li ×2; neighbours 6 O at 1.96–2.21 Å
Li ×2; neighbours 6 O at 1.90–2.18 Å
Li ×2; neighbours 6 O at 2.03–2.20 Å
Li ×2; neighbours 6 O at 1.95–2.24 Å
Li ×2; neighbours 6 O at 1.91–2.22 Å
Li ×2; neighbours 6 O at 2.02–2.12 Å
Mn ×2; neighbours 6 O at 1.89–1.92 Å
Mn ×2; neighbours 6 O at 1.78–2.01 Å
Co ×2; neighbours 6 O at 1.91 Å
Co ×2; neighbours 6 O at 1.86–1.98 Å
Co ×2; neighbours 6 O at 1.89–1.96 Å
Co ×2; neighbours 6 O at 1.77–2.30 Å
Co ×2; neighbours 6 O at 1.88–1.93 Å
O ×2; neighbours 2 Mn at 1.91 Å, 1 Co at 1.98 Å, 3 Li at 2.19–2.24 Å
O ×2; neighbours 1 Mn at 1.78 Å, 5 Li at 1.91–2.22 Å
O ×2; neighbours 3 Co at 1.89–1.92 Å, 3 Li at 2.13 Å
O ×2; neighbours 1 Mn at 1.89 Å, 2 Co at 1.93 Å, 3 Li at 2.12–2.20 Å
O ×2; neighbours 4 Li at 1.90–2.04 Å, 2 Co at 1.99 Å
O ×2; neighbours 3 Co at 1.92 Å, 3 Li at 2.03–2.18 Å
O ×2; neighbours 3 Co at 1.89–2.30 Å, 3 Li at 1.95–2.15 Å
O ×2; neighbours 1 Co at 1.93 Å, 2 Mn at 1.95 Å, 3 Li at 2.09–2.20 Å
O ×2; neighbours 1 Co at 1.77 Å, 5 Li at 1.88–2.12 Å
O ×2; neighbours 3 Co at 1.88–1.91 Å, 3 Li at 2.15–2.18 Å
O ×2; neighbours 1 Mn at 1.89 Å, 2 Co at 1.96 Å, 3 Li at 2.07–2.19 Å
O ×2; neighbours 3 Co at 1.86–2.10 Å, 3 Li at 1.96–2.21 Å
O ×2; neighbours 2 Co at 1.92 Å, 1 Mn at 2.01 Å, 3 Li at 2.05–2.14 Å
O ×2; neighbours 2 Mn at 1.92 Å, 1 Co at 1.96 Å, 3 Li at 2.20–2.22 Å
O ×2; neighbours 2 Mn at 1.90 Å, 4 Li at 2.00–2.11 Å
O ×2; neighbours 3 Co at 1.90–1.92 Å, 3 Li at 2.07–2.25 Å
Volume 262.8 Å³ per formula unit, formation energy -1.865 eV/atom

Li7Co3Mn2O12
Space group P1 (No. 1), 24 atoms in the conventional cell
Cell: a = 4.855 Å, b = 5.703 Å, c = 7.506 Å, α = 78.08 °, β = 77.52 °, γ = 73.44 °
Li ×1; neighbours 6 O at 1.96–2.20 Å
Li ×1; neighbours 6 O at 1.97–2.10 Å
Li ×1; neighbours 6 O at 2.06–2.15 Å
Li ×1; neighbours 6 O at 2.02–2.20 Å
Li ×1; neighbours 6 O at 1.97–2.16 Å
Li ×1; neighbours 6 O at 1.99–2.22 Å
Li ×1; neighbours 6 O at 1.99–2.06 Å
Mn ×1; neighbours 6 O at 1.84–1.99 Å
Mn ×1; neighbours 6 O at 1.89–1.93 Å
Co ×1; neighbours 6 O at 1.91–1.95 Å
Co ×1; neighbours 6 O at 1.89–1.93 Å
Co ×1; neighbours 6 O at 1.88–1.95 Å
O ×1; neighbours 1 Mn at 1.84 Å, 1 Co at 1.91 Å, 4 Li at 1.96–2.10 Å
O ×1; neighbours 1 Co at 1.91 Å, 2 Mn at 1.92–1.99 Å, 3 Li at 2.09–2.19 Å
O ×1; neighbours 2 Co at 1.88–1.91 Å, 4 Li at 2.00–2.06 Å
O ×1; neighbours 1 Co at 1.89 Å, 1 Mn at 1.90 Å, 4 Li at 2.02–2.09 Å
O ×1; neighbours 1 Mn at 1.90 Å, 2 Co at 1.92–1.95 Å, 3 Li at 2.08–2.11 Å
O ×1; neighbours 1 Mn at 1.89 Å, 2 Co at 1.93–1.95 Å, 3 Li at 2.07–2.22 Å
O ×1; neighbours 1 Co at 1.92 Å, 2 Mn at 1.93–1.99 Å, 3 Li at 2.07–2.12 Å
O ×1; neighbours 1 Mn at 1.90 Å, 2 Co at 1.92–1.94 Å, 3 Li at 2.08–2.16 Å
O ×1; neighbours 1 Mn at 1.89 Å, 1 Co at 1.89 Å, 4 Li at 2.02–2.15 Å
O ×1; neighbours 1 Mn at 1.89 Å, 2 Co at 1.93–1.95 Å, 3 Li at 2.09–2.20 Å
O ×1; neighbours 1 Mn at 1.84 Å, 1 Co at 1.91 Å, 4 Li at 1.97–2.11 Å
O ×1; neighbours 2 Co at 1.88–1.91 Å, 4 Li at 1.97–2.09 Å
Volume 192.2 Å³ per formula unit, formation energy -1.953 eV/atom

Li9Co5Mn2O16
Space group C2/m (No. 12), 64 atoms in the conventional cell
Cell: a = 4.942 Å, b = 2.799 Å, c = 38.150 Å, β = 91.38 °
Li ×4; neighbours 6 O at 2.04–2.12 Å
Li ×4; neighbours 6 O at 2.01–2.25 Å
Li ×4; neighbours 6 O at 2.06–2.12 Å
Li ×4; neighbours 6 O at 2.07–2.11 Å
Li ×2; neighbours 6 O at 2.10 Å
Mn ×4; neighbours 6 O at 1.91–2.17 Å, 2 Mn at 2.80 Å
Co ×4; neighbours 6 O at 1.90–1.94 Å
Co ×4; neighbours 6 O at 1.92 Å
Co ×2; neighbours 6 O at 1.92 Å
O ×4; neighbours 3 Mn at 1.91–2.15 Å, 3 Li at 2.09–2.12 Å
O ×4; neighbours 3 Co at 1.90 Å, 3 Li at 2.17–2.25 Å
O ×4; neighbours 6 Li at 2.01–2.11 Å
O ×4; neighbours 3 Co at 1.92 Å, 3 Li at 2.04–2.08 Å
O ×4; neighbours 3 Mn at 1.92–2.17 Å, 3 Li at 2.06–2.09 Å
O ×4; neighbours 3 Co at 1.92 Å, 3 Li at 2.08–2.11 Å
O ×4; neighbours 3 Co at 1.92 Å, 3 Li at 2.07–2.11 Å
O ×4; neighbours 3 Co at 1.92 Å, 3 Li at 2.07–2.12 Å
Volume 263.8 Å³ per formula unit, formation energy -1.781 eV/atom

Li7Co3Mn2O12
Space group Cm (No. 8), 48 atoms in the conventional cell
Cell: a = 14.906 Å, b = 2.829 Å, c = 10.049 Å, β = 110.30 °
Li ×2; neighbours 6 O at 1.99–2.18 Å
Li ×2; neighbours 6 O at 1.96–2.17 Å
Li ×2; neighbours 6 O at 1.96–2.29 Å
Li ×2; neighbours 6 O at 1.96–2.18 Å
Li ×2; neighbours 6 O at 1.94–2.37 Å
Li ×2; neighbours 6 O at 1.93–2.19 Å
Li ×2; neighbours 6 O at 2.02–2.12 Å
Mn ×2; neighbours 6 O at 1.78–2.01 Å
Mn ×2; neighbours 6 O at 1.84–1.94 Å
Co ×2; neighbours 6 O at 1.89–1.94 Å
Co ×2; neighbours 6 O at 1.77–2.40 Å
Co ×2; neighbours 6 O at 1.90–1.93 Å
O ×2; neighbours 1 Co at 1.93 Å, 2 Mn at 1.94 Å, 3 Li at 2.14 Å
O ×2; neighbours 2 Mn at 1.89 Å, 3 Li at 1.98–2.19 Å, 1 Co at 2.40 Å
O ×2; neighbours 1 Mn at 1.78 Å, 5 Li at 1.99–2.12 Å
O ×2; neighbours 2 Co at 1.92 Å, 1 Mn at 1.94 Å, 3 Li at 2.17 Å
O ×2; neighbours 3 Co at 1.89–1.92 Å, 3 Li at 2.05–2.16 Å
O ×2; neighbours 4 Li at 1.93–2.11 Å, 2 Co at 1.97 Å
O ×2; neighbours 2 Mn at 1.93 Å, 1 Co at 1.94 Å, 3 Li at 2.18–2.23 Å
O ×2; neighbours 2 Mn at 1.90 Å, 4 Li at 1.96–2.13 Å
O ×2; neighbours 3 Co at 1.90 Å, 3 Li at 2.10–2.29 Å
O ×2; neighbours 1 Co at 1.77 Å, 5 Li at 1.94–2.12 Å
O ×2; neighbours 1 Mn at 1.84 Å, 3 Li at 2.09–2.37 Å, 2 Co at 2.09 Å
O ×2; neighbours 2 Co at 1.92 Å, 1 Mn at 2.01 Å, 3 Li at 2.10–2.16 Å
Volume 198.7 Å³ per formula unit, formation energy -1.920 eV/atom

Li7Co3Mn2O12
Space group P2/m (No. 10), 24 atoms in the conventional cell
Cell: a = 5.722 Å, b = 2.811 Å, c = 12.259 Å, β = 102.68 °
Li ×2; neighbours 6 O at 2.02–2.22 Å
Li ×1; neighbours 6 O at 2.00–2.09 Å
Li ×2; neighbours 6 O at 1.99–2.11 Å
Li ×1; neighbours 6 O at 2.05–2.10 Å
Li ×1; neighbours 6 O at 2.02 Å
Mn ×2; neighbours 6 O at 1.77–2.01 Å, 2 Mn at 2.81 Å
Co ×2; neighbours 6 O at 1.90 Å
Co ×1; neighbours 6 O at 1.91 Å
O ×2; neighbours 1 Co at 1.92 Å, 2 Mn at 1.95 Å, 3 Li at 2.09–2.13 Å
O ×2; neighbours 1 Mn at 1.77 Å, 5 Li at 2.00–2.02 Å
O ×2; neighbours 3 Co at 1.91 Å, 3 Li at 2.10–2.22 Å
O ×2; neighbours 3 Co at 1.90 Å, 3 Li at 2.05–2.10 Å
O ×2; neighbours 2 Co at 1.92 Å, 1 Mn at 2.01 Å, 3 Li at 2.05–2.11 Å
O ×2; neighbours 2 Mn at 1.90 Å, 4 Li at 1.99–2.08 Å
Volume 192.4 Å³ per formula unit, formation energy -1.961 eV/atom

Li4Co2MnO7
Space group P1 (No. 1), 28 atoms in the conventional cell
Cell: a = 2.818 Å, b = 6.377 Å, c = 13.180 Å, α = 93.54 °, β = 96.10 °, γ = 102.73 °
Li ×1; neighbours 6 O at 1.96–2.11 Å
Li ×1; neighbours 6 O at 1.87–2.33 Å
Li ×1; neighbours 6 O at 2.02–2.27 Å
Li ×1; neighbours 6 O at 1.92–2.23 Å
Li ×1; neighbours 6 O at 2.02–2.16 Å
Li ×1; neighbours 6 O at 2.05–2.21 Å
Li ×1; neighbours 6 O at 1.93–2.20 Å
Li ×1; neighbours 6 O at 1.98–2.11 Å
Mn ×1; neighbours 6 O at 1.93–2.15 Å, 2 Mn at 2.82 Å
Mn ×1; neighbours 6 O at 1.85–1.98 Å, 2 Mn at 2.82 Å
Co ×1; neighbours 6 O at 1.85–2.04 Å
Co ×1; neighbours 6 O at 1.79–1.97 Å
Co ×1; neighbours 6 O at 1.90–1.93 Å
Co ×1; neighbours 6 O at 1.89–1.98 Å
O ×1; neighbours 3 Mn at 1.94–1.98 Å, 3 Li at 2.11–2.33 Å
O ×1; neighbours 2 Mn at 1.90 Å, 1 Co at 2.04 Å, 3 Li at 2.09–2.27 Å
O ×1; neighbours 2 Co at 1.88 Å, 4 Li at 2.05–2.11 Å
O ×1; neighbours 3 Li at 1.92–2.11 Å, 2 Co at 1.93 Å, 1 Mn at 2.05 Å
O ×1; neighbours 3 Co at 1.89–1.93 Å, 3 Li at 2.03–2.16 Å
O ×1; neighbours 1 Co at 1.79 Å, 5 Li at 1.93–2.13 Å
O ×1; neighbours 3 Co at 1.90–1.94 Å, 3 Li at 2.02–2.15 Å
O ×1; neighbours 3 Mn at 1.92–2.15 Å, 3 Li at 1.96–2.23 Å
O ×1; neighbours 1 Mn at 1.85 Å, 2 Co at 1.98 Å, 3 Li at 2.10–2.11 Å
O ×1; neighbours 1 Co at 1.85 Å, 5 Li at 1.87–2.02 Å
O ×1; neighbours 2 Mn at 1.93 Å, 1 Co at 1.98 Å, 3 Li at 2.14 Å
O ×1; neighbours 3 Co at 1.90–1.92 Å, 3 Li at 2.05–2.20 Å
O ×1; neighbours 2 Co at 1.86–1.90 Å, 4 Li at 2.03–2.07 Å
O ×1; neighbours 3 Co at 1.90–1.97 Å, 3 Li at 2.07–2.21 Å
Volume 114.4 Å³ per formula unit, formation energy -1.848 eV/atom

Li7Co3Mn2O12
Space group Cm (No. 8), 48 atoms in the conventional cell
Cell: a = 14.838 Å, b = 2.818 Å, c = 9.953 Å, β = 110.66 °
Li ×2; neighbours 6 O at 1.85–2.34 Å
Li ×2; neighbours 6 O at 1.91–2.19 Å
Li ×2; neighbours 6 O at 1.98–2.13 Å
Li ×2; neighbours 6 O at 1.88–2.24 Å
Li ×2; neighbours 6 O at 1.98–2.17 Å
Li ×2; neighbours 6 O at 1.96–2.34 Å
Li ×2; neighbours 6 O at 1.96–2.16 Å
Mn ×2; neighbours 6 O at 1.76–2.04 Å, 2 Mn at 2.82 Å
Mn ×2; neighbours 6 O at 1.89–1.91 Å, 2 Mn at 2.82 Å
Co ×2; neighbours 6 O at 1.86–2.00 Å
Co ×2; neighbours 6 O at 1.89–1.93 Å
Co ×2; neighbours 6 O at 1.87–1.96 Å
O ×2; neighbours 2 Mn at 1.90 Å, 4 Li at 1.98–2.12 Å
O ×2; neighbours 2 Mn at 1.91 Å, 1 Co at 1.93 Å, 3 Li at 2.19–2.34 Å
O ×2; neighbours 3 Co at 1.87–1.94 Å, 3 Li at 2.04–2.11 Å
O ×2; neighbours 5 Li at 1.85–1.96 Å, 1 Co at 1.86 Å
O ×2; neighbours 2 Co at 1.91 Å, 1 Mn at 2.04 Å, 3 Li at 2.07–2.12 Å
O ×2; neighbours 1 Mn at 1.89 Å, 2 Co at 1.94 Å, 3 Li at 2.13–2.28 Å
O ×2; neighbours 1 Mn at 1.90 Å, 2 Co at 1.93 Å, 3 Li at 2.20–2.24 Å
O ×2; neighbours 3 Co at 1.90–2.00 Å, 3 Li at 2.03–2.06 Å
O ×2; neighbours 1 Mn at 1.76 Å, 5 Li at 1.96–2.16 Å
O ×2; neighbours 1 Co at 1.89 Å, 2 Mn at 1.94 Å, 3 Li at 2.13–2.24 Å
O ×2; neighbours 2 Mn at 1.91 Å, 1 Co at 1.96 Å, 3 Li at 2.17–2.34 Å
O ×2; neighbours 2 Co at 1.91 Å, 4 Li at 1.91–1.98 Å
Volume 194.7 Å³ per formula unit, formation energy -1.920 eV/atom

Li9Co5Mn2O16
Space group P1 (No. 1), 32 atoms in the conventional cell
Cell: a = 4.943 Å, b = 5.599 Å, c = 9.761 Å, α = 90.01 °, β = 99.15 °, γ = 106.39 °
Li ×1; neighbours 6 O at 1.96–2.10 Å
Li ×1; neighbours 6 O at 2.05–2.12 Å
Li ×1; neighbours 6 O at 1.91–2.16 Å
Li ×1; neighbours 6 O at 2.02–2.18 Å
Li ×1; neighbours 6 O at 1.96–2.20 Å
Li ×1; neighbours 6 O at 2.02–2.18 Å
Li ×1; neighbours 6 O at 1.96–2.26 Å
Li ×1; neighbours 6 O at 1.97–2.25 Å
Li ×1; neighbours 6 O at 1.97–2.09 Å
Mn ×1; neighbours 6 O at 1.81–2.02 Å
Mn ×1; neighbours 6 O at 1.88–1.94 Å
Co ×1; neighbours 6 O at 1.86–1.98 Å
Co ×1; neighbours 6 O at 1.89–1.92 Å
Co ×1; neighbours 6 O at 1.88–1.98 Å
Co ×1; neighbours 6 O at 1.87–1.98 Å
Co ×1; neighbours 6 O at 1.89–1.96 Å
O ×1; neighbours 2 Co at 1.91 Å, 1 Mn at 1.95 Å, 3 Li at 2.05–2.26 Å
O ×1; neighbours 1 Co at 1.93 Å, 2 Mn at 1.94 Å, 3 Li at 2.06–2.25 Å
O ×1; neighbours 1 Mn at 1.90 Å, 2 Co at 1.91–1.98 Å, 3 Li at 2.10–2.15 Å
O ×1; neighbours 1 Mn at 1.89 Å, 2 Co at 1.91–1.98 Å, 3 Li at 2.10 Å
O ×1; neighbours 2 Co at 1.89 Å, 4 Li at 1.91–2.10 Å
O ×1; neighbours 3 Co at 1.90 Å, 3 Li at 2.02–2.17 Å
O ×1; neighbours 2 Co at 1.86–1.92 Å, 4 Li at 1.97–2.07 Å
O ×1; neighbours 1 Mn at 1.81 Å, 1 Co at 1.96 Å, 4 Li at 1.96–2.07 Å
O ×1; neighbours 1 Mn at 1.90 Å, 2 Co at 1.92–1.98 Å, 3 Li at 2.10–2.16 Å
O ×1; neighbours 1 Co at 1.92 Å, 2 Mn at 1.92–2.02 Å, 3 Li at 2.07–2.18 Å
O ×1; neighbours 3 Co at 1.89–1.94 Å, 3 Li at 2.02–2.20 Å
O ×1; neighbours 1 Mn at 1.88 Å, 2 Co at 1.94 Å, 3 Li at 2.05–2.18 Å
O ×1; neighbours 2 Co at 1.87–1.91 Å, 4 Li at 1.98–2.08 Å
O ×1; neighbours 2 Co at 1.88–1.89 Å, 4 Li at 1.96–2.02 Å
O ×1; neighbours 1 Mn at 1.84 Å, 1 Co at 1.91 Å, 4 Li at 1.96–2.20 Å
O ×1; neighbours 1 Mn at 1.89 Å, 2 Co at 1.91–1.95 Å, 3 Li at 2.05–2.14 Å
Volume 255.6 Å³ per formula unit, formation energy -1.890 eV/atom